## Polymorphs of Mn3VO8 (calculated, ±1.9 kcal/mol)

A) P6_3mc, 121.0 Å³ per formula unit, relative energy 0.0 kcal/mol
   Mn: 6 O at 1.88–1.93 Å, 2 Mn at 2.80 Å
   V: 6 O at 1.84–2.00 Å
   O: 1 V at 1.84 Å, 2 Mn at 1.93 Å
   O: 2 Mn at 1.88 Å, 1 V at 2.00 Å
   O: 3 Mn at 1.89 Å
   O: 3 Mn at 1.89 Å

B) R-3m, 126.6 Å³ per formula unit, relative energy 16.2 kcal/mol
   Mn: 6 O at 1.91 Å
   V: 6 O at 1.92 Å
   O: 3 Mn at 1.91 Å
   O: 2 Mn at 1.91 Å, 1 V at 1.92 Å

* * *

## Polymorphs of MnV3O8 (±7 meV/atom)

A) P1, 211.4 Å³ per formula unit, relative energy 104 meV/atom
   Mn: 4 O at 2.01 Å
   V: 4 O at 1.66–1.79 Å
   O: 1 to 2 V at 1.66–1.79 Å, 0 to 1 Mn at 2.01 Å
B) Cm, 138.2 Å³ per formula unit, relative energy 0 meV/atom
   Mn: 6 O at 1.86–2.22 Å
   V: 6 O at 1.61–2.43 Å
   O: 1 to 3 V at 1.61–2.43 Å, 0 to 2 Mn at 1.86–2.22 Å

* * *

## Crystal structures (±0.7 kcal/mol per atom)

### Mn3V2O10
Space group P-1 (No. 2), 30 atoms in the conventional cell
Cell: a = 4.941 Å, b = 5.216 Å, c = 13.911 Å, α = 86.60 °, β = 81.84 °, γ = 75.54 °
Mn ×2; neighbours 6 O at 1.87–2.31 Å
Mn ×2; neighbours 6 O at 1.84–2.21 Å
Mn ×2; neighbours 6 O at 1.84–1.96 Å
V ×2; neighbours 6 O at 1.64–2.28 Å, 1 V at 2.70 Å
V ×2; neighbours 6 O at 1.67–2.26 Å, 1 V at 2.77 Å
O ×2; neighbours 3 Mn at 1.94–2.27 Å, 1 V at 1.96 Å
O ×2; neighbours 1 V at 1.86 Å, 3 Mn at 1.89–2.31 Å
O ×2; neighbours 3 Mn at 1.92–1.94 Å, 1 V at 2.28 Å
O ×2; neighbours 3 Mn at 1.91–1.96 Å, 1 V at 2.26 Å
O ×2; neighbours 2 V at 1.69–1.94 Å
O ×2; neighbours 2 V at 1.67–2.01 Å
O ×2; neighbours 2 Mn at 1.84–1.87 Å, 1 V at 2.10 Å
O ×2; neighbours 2 Mn at 1.84–1.94 Å, 1 V at 2.01 Å
O ×2; neighbours 1 V at 1.64 Å, 1 Mn at 2.10 Å
O ×2; neighbours 1 V at 1.72 Å, 1 Mn at 1.88 Å
Volume 171.8 Å³ per formula unit, formation energy -701 kcal/mol

---

### Mn2VO4
Space group P1 (No. 1), 56 atoms in the conventional cell
Cell: a = 6.100 Å, b = 6.110 Å, c = 16.818 Å, α = 89.86 °, β = 89.94 °, γ = 87.79 °
Mn ×1; neighbours 4 O at 2.04–2.07 Å
Mn ×1; neighbours 6 O at 2.03–2.30 Å
Mn ×1; neighbours 6 O at 2.10–2.29 Å
Mn ×1; neighbours 4 O at 2.01–2.05 Å
Mn ×1; neighbours 6 O at 1.93–2.22 Å
Mn ×1; neighbours 4 O at 1.98–2.09 Å
Mn ×1; neighbours 6 O at 1.94–2.18 Å
Mn ×1; neighbours 4 O at 2.04–2.12 Å
Mn ×1; neighbours 6 O at 1.95–2.18 Å
Mn ×1; neighbours 4 O at 2.00–2.05 Å
Mn ×1; neighbours 6 O at 1.93–2.23 Å
Mn ×1; neighbours 6 O at 2.09–2.24 Å
Mn ×1; neighbours 4 O at 2.01–2.05 Å
Mn ×1; neighbours 6 O at 2.02–2.31 Å
Mn ×1; neighbours 6 O at 2.05–2.31 Å
Mn ×1; neighbours 4 O at 2.03 Å
V ×1; neighbours 6 O at 1.98–2.23 Å
V ×1; neighbours 6 O at 1.97–2.07 Å
V ×1; neighbours 6 O at 1.97–2.08 Å
V ×1; neighbours 6 O at 1.97–2.09 Å
V ×1; neighbours 6 O at 1.98–2.07 Å
V ×1; neighbours 6 O at 1.81–2.34 Å
V ×1; neighbours 4 O at 1.72–1.78 Å
V ×1; neighbours 6 O at 1.95–2.14 Å
O ×1; neighbours 2 V at 1.76–2.23 Å, 2 Mn at 2.22–2.30 Å
O ×1; neighbours 1 V at 1.98 Å, 3 Mn at 2.04–2.10 Å
O ×1; neighbours 1 V at 1.99 Å, 3 Mn at 2.04–2.11 Å
O ×1; neighbours 1 V at 1.72 Å, 3 Mn at 2.21–2.31 Å
O ×1; neighbours 2 V at 1.97–2.01 Å, 2 Mn at 2.05–2.22 Å
O ×1; neighbours 3 Mn at 1.93–2.11 Å, 1 V at 2.03 Å
O ×1; neighbours 2 V at 1.98 Å, 2 Mn at 2.01–2.18 Å
O ×1; neighbours 3 Mn at 1.96–2.05 Å, 1 V at 2.07 Å
O ×1; neighbours 3 Mn at 1.94–2.15 Å, 1 V at 2.01 Å
O ×1; neighbours 2 V at 1.98 Å, 2 Mn at 2.04–2.16 Å
O ×1; neighbours 3 Mn at 1.94–2.07 Å, 1 V at 2.08 Å
O ×1; neighbours 2 V at 1.97–2.01 Å, 2 Mn at 2.00–2.20 Å
O ×1; neighbours 2 V at 1.97 Å, 2 Mn at 2.02–2.18 Å
O ×1; neighbours 3 Mn at 1.95–2.05 Å, 1 V at 2.07 Å
O ×1; neighbours 2 V at 1.99–2.02 Å, 2 Mn at 2.04–2.23 Å
O ×1; neighbours 3 Mn at 1.95–2.07 Å, 1 V at 2.09 Å
O ×1; neighbours 3 Mn at 1.95–2.05 Å, 1 V at 2.07 Å
O ×1; neighbours 2 V at 1.98 Å, 2 Mn at 2.02–2.18 Å
O ×1; neighbours 3 Mn at 1.95–2.05 Å, 1 V at 2.07 Å
O ×1; neighbours 2 V at 1.98 Å, 2 Mn at 2.01–2.18 Å
O ×1; neighbours 2 V at 1.90–2.06 Å, 2 Mn at 2.12–2.16 Å
O ×1; neighbours 3 Mn at 1.93–2.15 Å, 1 V at 1.99 Å
O ×1; neighbours 2 V at 1.74–2.34 Å, 2 Mn at 2.21–2.24 Å
O ×1; neighbours 3 V at 1.78–2.21 Å, 1 Mn at 2.31 Å
O ×1; neighbours 3 Mn at 1.93–2.10 Å, 1 V at 2.04 Å
O ×1; neighbours 2 V at 1.97–2.02 Å, 2 Mn at 2.01–2.19 Å
O ×1; neighbours 1 V at 1.95 Å, 3 Mn at 2.04–2.09 Å
O ×1; neighbours 2 V at 1.96–2.00 Å, 2 Mn at 2.03–2.15 Å
O ×1; neighbours 4 Mn at 1.98–2.05 Å
O ×1; neighbours 1 V at 1.86 Å, 3 Mn at 2.03–2.15 Å
O ×1; neighbours 1 V at 1.87 Å, 3 Mn at 2.03–2.17 Å
O ×1; neighbours 1 V at 1.81 Å, 3 Mn at 2.09–2.26 Å
Volume 78.3 Å³ per formula unit, formation energy -365 kcal/mol

---

### MnV2O4
Space group Pnma (No. 62), 28 atoms in the conventional cell
Cell: a = 9.143 Å, b = 2.909 Å, c = 10.408 Å
Mn ×4; neighbours 7 O at 2.24–2.35 Å
V ×4; neighbours 6 O at 1.94–2.07 Å
V ×4; neighbours 6 O at 1.96–2.05 Å
O ×4; neighbours 3 V at 2.04 Å, 2 Mn at 2.24 Å
O ×4; neighbours 3 V at 1.97–2.07 Å, 2 Mn at 2.25 Å
O ×4; neighbours 3 V at 2.03 Å, 2 Mn at 2.35 Å
O ×4; neighbours 3 V at 1.94 Å, 1 Mn at 2.34 Å
Volume 69.2 Å³ per formula unit, formation energy -387 kcal/mol

---

### MnV2O6
Space group C2/m (No. 12), 18 atoms in the conventional cell
Cell: a = 9.258 Å, b = 3.516 Å, c = 6.733 Å, β = 112.56 °
Mn ×2; neighbours 6 O at 2.08–2.22 Å
V ×4; neighbours 6 O at 1.67–2.50 Å
O ×4; neighbours 1 V at 1.68 Å, 2 Mn at 2.22 Å
O ×4; neighbours 2 V at 1.67–2.50 Å, 1 Mn at 2.08 Å
O ×4; neighbours 3 V at 1.85–2.09 Å
Volume 101.2 Å³ per formula unit, formation energy -489 kcal/mol

* * *

## Crystal structure (±0.03 eV/atom)

### Mn2V2O7
Space group P-1 (No. 2), 44 atoms in the conventional cell
Cell: a = 6.856 Å, b = 7.935 Å, c = 10.874 Å, α = 87.47 °, β = 72.05 °, γ = 83.09 °
Mn ×2 at 0.0806 0.1422 0.0785; neighbours 6 O at 2.14–2.26 Å
Mn ×2 at 0.5840 0.5933 0.0992; neighbours 6 O at 2.09–2.37 Å
Mn ×2 at 0.4018 0.4069 0.4057; neighbours 6 O at 2.13–2.26 Å
Mn ×2 at 0.8960 0.8841 0.4167; neighbours 6 O at 2.03–2.27 Å
V ×2 at 0.0752 0.7173 0.6405; neighbours 5 O at 1.69–2.26 Å
V ×2 at 0.0532 0.5921 0.1520; neighbours 4 O at 1.65–1.78 Å
V ×2 at 0.5684 0.1665 0.6315; neighbours 4 O at 1.69–1.74 Å
V ×2 at 0.5652 0.1505 0.1285; neighbours 4 O at 1.69–1.80 Å
O ×2 at 0.6006 0.8185 0.9602; neighbours 1 V at 1.69 Å, 2 Mn at 2.15–2.28 Å
O ×2 at 0.8773 0.6951 0.5822; neighbours 1 V at 1.69 Å, 2 Mn at 2.13–2.27 Å
O ×2 at 0.5133 0.0120 0.7515; neighbours 2 V at 1.74–1.80 Å
O ×2 at 0.5951 0.8173 0.4593; neighbours 1 V at 1.70 Å, 2 Mn at 2.10–2.26 Å
O ×2 at 0.1226 0.3274 0.9248; neighbours 1 V at 1.72 Å, 2 Mn at 2.12–2.15 Å
O ×2 at 0.1800 0.8882 0.4661; neighbours 2 V at 1.74–2.26 Å, 2 Mn at 2.17 Å
O ×2 at 0.4460 0.6707 0.7902; neighbours 1 V at 1.69 Å, 2 Mn at 2.14–2.37 Å
O ×2 at 0.1890 0.9146 0.9644; neighbours 1 V at 1.71 Å, 2 Mn at 2.14–2.16 Å
O ×2 at 0.2985 0.5889 0.5659; neighbours 1 V at 1.72 Å, 2 Mn at 2.17–2.20 Å
O ×2 at 0.5489 0.3542 0.7042; neighbours 1 V at 1.69 Å, 2 Mn at 2.09–2.20 Å
O ×2 at 0.0039 0.3797 0.1988; neighbours 2 V at 1.78–1.83 Å, 1 Mn at 2.26 Å
O ×2 at 0.3051 0.5784 0.0564; neighbours 1 V at 1.71 Å, 2 Mn at 2.11 Å
O ×2 at 0.0623 0.9103 0.7144; neighbours 1 V at 1.74 Å, 2 Mn at 2.10–2.20 Å
O ×2 at 0.0262 0.7014 0.2824; neighbours 1 V at 1.65 Å, 1 Mn at 2.03 Å
Volume 139.7 Å³ per formula unit, formation energy -2.342 eV/atom

* * *

## Polymorphs of LiMnVP4O14 (±7 meV/atom)

1) P1, 249.3 Å³ per formula unit, energy above the lowest 0 meV/atom; a = 6.947 Å, b = 7.972 Å, c = 9.493 Å, α = 89.5 °, β = 71.6 °, γ = 87.9 °
   Li: 4 O at 1.95–2.18 Å
   Mn: 6 O at 1.89–2.24 Å
   V: 6 O at 1.82–2.00 Å
   P: 4 O at 1.47–1.61 Å
   O: 1 to 2 P at 1.47–1.61 Å, 0 to 1 V at 1.82–2.00 Å, 0 to 1 Mn at 1.89–2.24 Å, 0 to 1 Li at 1.95–2.18 Å
2) P1, 248.7 Å³ per formula unit, energy above the lowest 0 meV/atom; a = 6.939 Å, b = 7.960 Å, c = 13.734 Å, α = 89.9 °, β = 79.8 °, γ = 88.1 °
   Li: 4 O at 1.95–2.22 Å
   Mn: 6 O at 1.88–2.24 Å
   V: 6 O at 1.82–2.00 Å
   P: 4 O at 1.47–1.61 Å
   O: 1 to 2 P at 1.47–1.61 Å, 0 to 1 V at 1.82–2.00 Å, 0 to 1 Mn at 1.88–2.24 Å, 0 to 1 Li at 1.95–2.22 Å
3) P1, 248.6 Å³ per formula unit, energy above the lowest 0 meV/atom; a = 7.065 Å, b = 7.951 Å, c = 9.487 Å, α = 90.6 °, β = 111.0 °, γ = 91.5 °
   Li: 4 O at 1.94–2.21 Å
   Mn: 6 O at 1.89–2.24 Å
   V: 6 O at 1.84–1.98 Å
   P: 4 O at 1.48–1.61 Å
   O: 1 to 2 P at 1.48–1.61 Å, 0 to 1 Mn at 1.89–2.24 Å, 0 to 1 Li at 1.94–2.21 Å, 0 to 1 V at 1.84–1.98 Å
4) P1, 248.2 Å³ per formula unit, energy above the lowest 0 meV/atom; a = 7.054 Å, b = 7.947 Å, c = 13.429 Å, α = 88.4 °, β = 81.7 °, γ = 88.8 °
   Li: 4 O at 1.94–2.20 Å
   Mn: 6 O at 1.88–2.22 Å
   V: 6 O at 1.83–1.98 Å
   P: 4 O at 1.47–1.61 Å
   O: 1 to 2 P at 1.47–1.61 Å, 0 to 1 Mn at 1.88–2.22 Å, 0 to 1 Li at 1.94–2.20 Å, 0 to 1 V at 1.83–1.98 Å
5) P1, 248.6 Å³ per formula unit, energy above the lowest 1 meV/atom; a = 7.951 Å, b = 9.584 Å, c = 9.823 Å, α = 94.4 °, β = 90.6 °, γ = 91.8 °
   Li: 4 O at 1.94–2.20 Å
   Mn: 6 O at 1.89–2.23 Å
   V: 6 O at 1.83–1.99 Å
   P: 4 O at 1.48–1.61 Å
   O: 1 to 2 P at 1.48–1.61 Å, 0 to 1 V at 1.83–1.99 Å, 0 to 1 Li at 1.94–2.20 Å, 0 to 1 Mn at 1.89–2.23 Å
6) P1, 248.0 Å³ per formula unit, energy above the lowest 0 meV/atom; a = 7.051 Å, b = 7.944 Å, c = 17.723 Å, α = 88.5 °, β = 89.3 °, γ = 88.9 °
   Li: 4 O at 1.94–2.20 Å
   Mn: 6 O at 1.88–2.22 Å
   V: 6 O at 1.83–1.98 Å
   P: 4 O at 1.47–1.61 Å
   O: 1 to 2 P at 1.47–1.61 Å, 0 to 1 Mn at 1.88–2.22 Å, 0 to 1 Li at 1.94–2.20 Å, 0 to 1 V at 1.83–1.98 Å

* * *

## Polymorphs of Li2MnVP3O12 (±3 kcal/mol)

a) P-1, 217.3 Å³ per formula unit, relative energy 0.0 kcal/mol
   Li: 4 O at 1.92–2.11 Å
   Mn: 6 O at 1.90–2.18 Å
   V: 6 O at 1.83–2.03 Å
   P: 4 O at 1.50–1.57 Å
   O: 1 P at 1.50–1.57 Å, 0 to 1 Mn at 1.90–2.18 Å, 0 to 2 Li at 1.92–2.11 Å, 0 to 1 V at 1.83–2.03 Å
b) P-1, 216.9 Å³ per formula unit, relative energy 5.9 kcal/mol
   Li: 4 to 5 O at 1.84–2.40 Å
   Mn: 6 O at 1.88–2.22 Å
   V: 6 O at 1.81–1.96 Å
   P: 4 O at 1.48–1.59 Å
   O: 1 P at 1.48–1.59 Å, 0 to 1 V at 1.81–1.96 Å, 0 to 2 Li at 1.84–2.40 Å, 0 to 1 Mn at 1.88–2.22 Å
c) P1, 216.4 Å³ per formula unit, relative energy 1.9 kcal/mol
   Li: 4 O at 1.89–2.13 Å
   Mn: 6 O at 1.87–2.20 Å
   V: 6 O at 1.77–2.03 Å
   P: 4 O at 1.49–1.57 Å
   O: 1 P at 1.49–1.57 Å, 0 to 1 Mn at 1.87–2.20 Å, 0 to 2 Li at 1.89–2.13 Å, 0 to 1 V at 1.77–2.03 Å

* * *

## Polymorphs of Li3MnV4O12 (±7 meV/atom)

A) C2, 242.3 Å³ per formula unit, relative energy 0 meV/atom; a = 12.110 Å, b = 9.288 Å, c = 9.973 Å, β = 120.2 °
   Li: 4 to 5 O at 1.94–2.39 Å
   Mn: 6 O at 2.11–2.25 Å
   V: 4 O at 1.65–1.89 Å
   O: 1 to 2 V at 1.65–1.89 Å, 0 to 2 Li at 1.94–2.39 Å, 0 to 1 Mn at 2.11–2.25 Å

B) P1, 189.6 Å³ per formula unit, relative energy 5 meV/atom; a = 4.925 Å, b = 5.312 Å, c = 7.279 Å, α = 95.2 °, β = 91.0 °, γ = 90.2 °
   Li: 6 O at 1.97–2.29 Å
   Mn: 6 O at 1.92–2.17 Å
   V: 6 O at 1.67–2.28 Å
   O: 2 V at 1.67–2.28 Å, 0 to 1 Mn at 1.92–2.17 Å, 1 to 2 Li at 1.97–2.29 Å

C) P1, 239.6 Å³ per formula unit, relative energy 0 meV/atom; a = 5.763 Å, b = 6.741 Å, c = 6.784 Å, α = 78.7 °, β = 73.4 °, γ = 72.8 °
   Li: 5 to 6 O at 1.99–2.47 Å
   Mn: 6 O at 2.04–2.25 Å
   V: 4 O at 1.63–1.90 Å
   O: 1 to 2 V at 1.63–1.90 Å, 0 to 2 Li at 1.99–2.47 Å, 0 to 1 Mn at 2.04–2.25 Å

* * *

## Polymorphs of Mn2V2O7 (±1.7 kcal/mol)

A) P1, 134.0 Å³ per formula unit, energy above the lowest 11.4 kcal/mol; a = 5.025 Å, b = 5.241 Å, c = 5.482 Å, α = 109.0 °, β = 95.4 °, γ = 97.3 °
   Mn: 5 to 6 O at 1.90–2.28 Å
   V: 5 O at 1.67–2.37 Å
   O: 1 to 2 V at 1.67–2.37 Å, 0 to 2 Mn at 1.90–2.28 Å

B) C2/m, 140.1 Å³ per formula unit, energy above the lowest 0.7 kcal/mol; a = 6.725 Å, b = 8.667 Å, c = 4.941 Å, β = 103.4 °
   Mn: 6 O at 2.11–2.28 Å
   V: 5 O at 1.70–2.61 Å
   O: 1 to 2 V at 1.70–2.61 Å, 0 to 2 Mn at 2.11–2.28 Å

C) P-1, 139.7 Å³ per formula unit, energy above the lowest 0.0 kcal/mol; a = 6.856 Å, b = 7.935 Å, c = 10.874 Å, α = 87.5 °, β = 72.0 °, γ = 83.1 °
   Mn: 6 O at 2.03–2.37 Å
   V: 4 to 5 O at 1.65–2.26 Å
   O: 1 to 2 V at 1.65–2.26 Å, 0 to 2 Mn at 2.03–2.37 Å

* * *

## Polymorphs of Li3MnV3O8 (±7 meV/atom)

a) Cm, 151.2 Å³ per formula unit, energy above the lowest 25 meV/atom
   Li: 5 O at 1.92–2.17 Å
   Mn: 6 O at 2.02–2.27 Å
   V: 6 O at 1.69–2.22 Å
   O: 1 to 3 V at 1.69–2.22 Å, 1 to 3 Li at 1.92–2.17 Å, 0 to 2 Mn at 2.02–2.27 Å
b) R-3, 140.2 Å³ per formula unit, energy above the lowest 0 meV/atom
   Li: 6 O at 2.10–2.15 Å
   Mn: 6 O at 1.91 Å
   V: 6 O at 1.99–2.04 Å
   O: 2 to 3 V at 1.99–2.04 Å, 2 to 3 Li at 2.10–2.15 Å, 0 to 1 Mn at 1.91 Å
c) R-3, 139.6 Å³ per formula unit, energy above the lowest 3 meV/atom
   Li: 6 O at 2.08–2.14 Å
   Mn: 6 O at 1.91 Å
   V: 6 O at 1.98–2.05 Å
   O: 2 to 3 V at 1.98–2.05 Å, 2 to 3 Li at 2.08–2.14 Å, 0 to 1 Mn at 1.91 Å

* * *

## Polymorphs of MnVP2O8 (±1.9 kcal/mol)

1) P2_1/m, 135.9 Å³ per formula unit, relative energy 7.3 kcal/mol
   Mn: 6 O at 2.02–2.34 Å
   V: 6 O at 1.89–2.02 Å
   P: 4 O at 1.49–1.58 Å
   O: 1 P at 1.49–1.58 Å, 0 to 1 V at 1.89–2.02 Å, 0 to 1 Mn at 2.02–2.34 Å

2) R3, 144.2 Å³ per formula unit, relative energy 0.0 kcal/mol
   Mn: 6 O at 2.01–2.26 Å
   V: 6 O at 1.82–2.03 Å
   P: 4 O at 1.48–1.55 Å
   O: 1 P at 1.48–1.55 Å, 0 to 1 V at 1.82–2.03 Å, 0 to 2 Mn at 2.01–2.26 Å